Relaxed crystal structure (computed, ±0.7 kcal/mol per atom)

SrCuSF
Space group P4/nmm (No. 129), 8 atoms in the conventional cell, origin choice 2
Cell: a = 3.928 Å, c = 8.613 Å
Sr ×2 at 0.2500 0.2500 0.8317; neighbours 4 F at 2.44 Å, 4 S at 3.13 Å
Cu ×2 at 0.7500 0.2500 0.5000; neighbours 4 S at 2.42 Å
S ×2 at 0.7500 0.7500 0.6643; neighbours 4 Cu at 2.42 Å, 4 Sr at 3.13 Å
F ×2 at 0.7500 0.2500 0.0000; neighbours 4 Sr at 2.44 Å
Volume 66.4 Å³ per formula unit, formation energy -218 kcal/mol

Relaxed crystal structures (±5 kJ/mol per atom)

### Mg4Si7
Space group P-1 (No. 2), 22 atoms in the conventional cell
Cell: a = 4.262 Å, b = 6.698 Å, c = 14.699 Å, α = 82.08 °, β = 81.75 °, γ = 84.80 °
Mg ×1 at 0.0000 0.0000 0.0000; neighbours 4 Si at 2.72–3.10 Å, 4 Mg at 3.13–3.29 Å
Mg ×1 at 0.0000 0.0000 0.5000; neighbours 4 Si at 2.61–2.76 Å, 8 Mg at 3.05–3.23 Å
Mg ×2 at 0.5943 0.8772 0.3536; neighbours 6 Si at 2.84–3.13 Å, 5 Mg at 3.06–3.36 Å
Mg ×2 at 0.6119 0.9770 0.8371; neighbours 6 Si at 2.63–3.09 Å, 3 Mg at 3.06–3.29 Å
Mg ×2 at 0.5230 0.3231 0.4227; neighbours 7 Si at 2.77–3.15 Å, 5 Mg at 3.05–3.48 Å
Si ×2 at 0.5508 0.2813 0.9385; neighbours 3 Si at 2.38–2.44 Å, 3 Mg at 2.66–3.10 Å
Si ×2 at 0.1777 0.4278 0.0522; neighbours 4 Si at 2.36–2.39 Å, 1 Mg at 3.09 Å
Si ×2 at 0.9300 0.3586 0.5547; neighbours 2 Si at 2.37 Å, 6 Mg at 2.61–2.97 Å
Si ×2 at 0.6078 0.6106 0.2151; neighbours 4 Si at 2.40–2.55 Å, 2 Mg at 2.87 Å
Si ×2 at 0.9316 0.8313 0.6831; neighbours 2 Si at 2.41–2.45 Å, 6 Mg at 2.72–2.99 Å
Si ×2 at 0.8203 0.2716 0.1757; neighbours 3 Si at 2.38–2.48 Å, 2 Mg at 2.63–2.81 Å
Si ×2 at 0.9022 0.4702 0.7021; neighbours 4 Si at 2.37–2.55 Å, 3 Mg at 2.89–3.15 Å
Volume 205.1 Å³ per formula unit, formation energy 142 kJ/mol

### TaSe2
Space group P6_3/mmc (No. 194), 6 atoms in the conventional cell
Cell: a = 3.431 Å, c = 12.823 Å
Ta ×2 at 0.3333 0.6667 0.2500; neighbours 6 Se at 2.59 Å
Se ×4 at 0.3333 0.6667 0.8800; neighbours 3 Ta at 2.59 Å
Volume 65.3 Å³ per formula unit, formation energy -272 kJ/mol
Same arrangement of atoms: NbSe2, VS2, WSe2, TiS2